## Relaxed crystal structures (computed, from a machine-learned potential, ±0.03 eV/atom)

Na3MgBiO4
Space group P1 (No. 1), 9 atoms in the conventional cell
Cell: a = 3.374 Å, b = 5.919 Å, c = 6.316 Å, α = 91.65 °, β = 91.91 °, γ = 94.29 °
Na ×1 at 0.0308 0.4424 0.7098; neighbours 5 O at 2.32–2.72 Å
Na ×1 at 0.6205 0.7901 0.9339; neighbours 4 O at 2.32–2.39 Å
Na ×1 at 0.0874 0.1966 0.0569; neighbours 5 O at 2.28–2.44 Å
Mg ×1 at 0.6128 0.5280 0.2815; neighbours 4 O at 1.99–2.03 Å
Bi ×1 at 0.2880 0.9864 0.5166; neighbours 4 O at 2.08–2.90 Å
O ×1 at 0.5417 0.1427 0.7934; neighbours 1 Bi at 2.08 Å, 5 Na at 2.32–2.62 Å
O ×1 at 0.6290 0.1957 0.3147; neighbours 1 Mg at 1.99 Å, 2 Bi at 2.11–2.90 Å, 2 Na at 2.28–2.41 Å
O ×1 at 0.1114 0.6020 0.1187; neighbours 2 Mg at 2.03 Å, 4 Na at 2.34–2.72 Å
O ×1 at 0.5785 0.6785 0.5662; neighbours 1 Mg at 1.99 Å, 1 Bi at 2.16 Å, 3 Na at 2.32–2.45 Å
Volume 125.6 Å³ per formula unit, formation energy -1.745 eV/atom

---

Na4MgBi2O6
Space group P1 (No. 1), 13 atoms in the conventional cell
Cell: a = 6.067 Å, b = 6.368 Å, c = 6.472 Å, α = 108.25 °, β = 103.21 °, γ = 114.94 °
Na ×1 at 0.3499 0.5126 0.5201; neighbours 5 O at 2.34–2.79 Å
Na ×1 at 0.7646 0.2779 0.4179; neighbours 5 O at 2.32–2.49 Å
Na ×1 at 0.3305 0.8115 0.9683; neighbours 5 O at 2.24–2.79 Å
Na ×1 at 0.4980 0.4440 0.9987; neighbours 5 O at 2.23–2.80 Å
Mg ×1 at 0.8703 0.3677 0.8770; neighbours 4 O at 1.94–2.04 Å
Bi ×1 at 0.1207 0.9145 0.4852; neighbours 5 O at 2.16–2.83 Å
Bi ×1 at 0.9169 0.9781 0.9875; neighbours 4 O at 2.02–2.84 Å
O ×1 at 0.1240 0.3676 0.7419; neighbours 1 Mg at 1.94 Å, 4 Na at 2.23–2.36 Å, 1 Bi at 2.83 Å
O ×1 at 0.2799 0.0853 0.2734; neighbours 2 Bi at 2.16–2.19 Å, 3 Na at 2.37–2.48 Å
O ×1 at 0.5074 0.0351 0.7485; neighbours 1 Mg at 2.04 Å, 2 Bi at 2.20–2.84 Å, 3 Na at 2.43–2.79 Å
O ×1 at 0.7791 0.5942 0.7725; neighbours 1 Mg at 1.99 Å, 1 Bi at 2.06 Å, 4 Na at 2.47–2.79 Å
O ×1 at 0.9974 0.5266 0.2355; neighbours 1 Mg at 2.01 Å, 1 Bi at 2.16 Å, 3 Na at 2.44–2.80 Å
O ×1 at 0.7235 0.8886 0.1920; neighbours 2 Bi at 2.02–2.61 Å, 3 Na at 2.24–2.32 Å
Volume 195.5 Å³ per formula unit, formation energy -1.595 eV/atom

---

NaMgBiTi2O6
Space group R3 (No. 146), 33 atoms in the conventional cell
Cell: a = 5.417 Å, c = 17.311 Å
Na ×3 at 0.0000 0.0000 0.1793; neighbours 6 O at 2.42–2.43 Å
Mg ×3 at 0.3333 0.6667 0.0103; neighbours 6 O at 2.01–2.19 Å
Ti ×3 at 0.0000 0.0000 0.0114; neighbours 6 O at 1.86–2.17 Å
Ti ×3 at 0.3333 0.6667 0.2707; neighbours 3 O at 1.83 Å, 1 Bi at 2.76 Å
Bi ×3 at 0.6667 0.3333 0.0969; neighbours 3 O at 2.32 Å, 1 Ti at 2.76 Å
O ×9 at 0.6850 0.7620 0.0716; neighbours 1 Ti at 1.86 Å, 1 Mg at 2.01 Å, 1 Bi at 2.32 Å, 1 Na at 2.42 Å
O ×9 at 0.3390 0.3327 0.2728; neighbours 2 Ti at 1.83–2.17 Å, 1 Mg at 2.19 Å, 1 Na at 2.43 Å
Volume 146.6 Å³ per formula unit, formation energy -2.448 eV/atom

---

NaMgBi3V2O10
Space group P1 (No. 1), 17 atoms in the conventional cell
Cell: a = 5.857 Å, b = 7.115 Å, c = 7.208 Å, α = 111.46 °, β = 104.17 °, γ = 93.30 °
Na ×1 at 0.9374 0.4646 0.9363; neighbours 5 O at 2.28–2.95 Å
Mg ×1 at 0.6681 0.7581 0.6265; neighbours 5 O at 1.97–2.14 Å
V ×1 at 0.6467 0.3679 0.3137; neighbours 4 O at 1.71–1.89 Å
V ×1 at 0.1964 0.0560 0.5878; neighbours 4 O at 1.70–1.91 Å
Bi ×1 at 0.0611 0.0357 0.0555; neighbours 6 O at 2.12–2.72 Å
Bi ×1 at 0.1695 0.5903 0.6445; neighbours 4 O at 2.08–2.34 Å
Bi ×1 at 0.5967 0.8291 0.1854; neighbours 5 O at 2.09–2.79 Å
O ×1 at 0.9934 0.8717 0.6375; neighbours 1 V at 1.91 Å, 1 Mg at 2.00 Å, 2 Bi at 2.32–2.72 Å
O ×1 at 0.8144 0.4844 0.6004; neighbours 1 V at 1.89 Å, 1 Bi at 2.08 Å, 1 Mg at 2.14 Å, 1 Na at 2.41 Å
O ×1 at 0.4510 0.9515 0.5891; neighbours 1 V at 1.70 Å, 1 Mg at 1.97 Å
O ×1 at 0.7134 0.8228 0.9263; neighbours 1 Mg at 1.98 Å, 2 Bi at 2.13–2.23 Å, 1 Na at 2.95 Å
O ×1 at 0.4581 0.5443 0.3353; neighbours 1 V at 1.71 Å, 1 Mg at 2.10 Å, 1 Bi at 2.79 Å
O ×1 at 0.9979 0.0052 0.3213; neighbours 1 V at 1.88 Å, 2 Bi at 2.12–2.38 Å
O ×1 at 0.4764 0.1101 0.2389; neighbours 1 V at 1.86 Å, 2 Bi at 2.09–2.39 Å
O ×1 at 0.2148 0.3122 0.7434; neighbours 1 V at 1.74 Å, 1 Bi at 2.34 Å, 1 Na at 2.44 Å
O ×1 at 0.8600 0.3704 0.1880; neighbours 1 V at 1.72 Å, 1 Na at 2.28 Å, 1 Bi at 2.68 Å
O ×1 at 0.2126 0.7454 0.9711; neighbours 3 Bi at 2.14–2.30 Å, 1 Na at 2.39 Å
Volume 267.4 Å³ per formula unit, formation energy -1.850 eV/atom


## Relaxed crystal structures (±1.2 kcal/mol per atom)

NaMgBi3V2O10
Space group P1 (No. 1), 17 atoms in the conventional cell
Cell: a = 5.810 Å, b = 7.034 Å, c = 7.272 Å, α = 113.85 °, β = 96.23 °, γ = 108.25 °
Na ×1 at 0.2648 0.1888 0.5850; neighbours 6 O at 2.27–2.53 Å
Mg ×1 at 0.8428 0.7613 0.3204; neighbours 4 O at 1.92–2.00 Å
V ×1 at 0.3922 0.7349 0.6206; neighbours 4 O at 1.69–1.89 Å
V ×1 at 0.7039 0.2910 0.9151; neighbours 5 O at 1.67–2.02 Å
Bi ×1 at 0.0419 0.0054 0.0298; neighbours 6 O at 2.14–2.78 Å
Bi ×1 at 0.7520 0.2999 0.4081; neighbours 5 O at 2.07–2.80 Å
Bi ×1 at 0.2790 0.6562 0.1521; neighbours 6 O at 2.22–2.80 Å
O ×1 at 0.9975 0.3286 0.1044; neighbours 1 V at 1.95 Å, 3 Bi at 2.22–2.80 Å
O ×1 at 0.2114 0.5135 0.6500; neighbours 1 V at 1.69 Å, 1 Na at 2.27 Å, 1 Bi at 2.61 Å
O ×1 at 0.4318 0.2993 0.9635; neighbours 1 V at 1.67 Å, 1 Na at 2.52 Å, 2 Bi at 2.78–2.80 Å
O ×1 at 0.3625 0.0634 0.2517; neighbours 3 Bi at 2.14–2.52 Å, 1 Na at 2.42 Å
O ×1 at 0.5542 0.6548 0.4128; neighbours 1 V at 1.85 Å, 1 Mg at 1.92 Å, 1 Bi at 2.35 Å
O ×1 at 0.8917 0.6247 0.0354; neighbours 1 Mg at 2.00 Å, 1 V at 2.00 Å, 2 Bi at 2.23–2.56 Å
O ×1 at 0.6045 0.9644 0.8513; neighbours 2 V at 1.75–2.02 Å, 1 Bi at 2.60 Å
O ×1 at 0.6932 0.2108 0.6430; neighbours 1 V at 1.81 Å, 1 Bi at 2.07 Å, 1 Na at 2.42 Å
O ×1 at 0.1713 0.7836 0.4495; neighbours 1 V at 1.89 Å, 1 Mg at 1.96 Å, 1 Bi at 2.22 Å, 1 Na at 2.46 Å
O ×1 at 0.8786 0.0333 0.2875; neighbours 1 Mg at 1.97 Å, 2 Bi at 2.12–2.16 Å, 1 Na at 2.53 Å
Volume 248.5 Å³ per formula unit, formation energy -736 kcal/mol

Mg14NbBi
Space group P-6m2 (No. 187), 16 atoms in the conventional cell
Cell: a = 6.344 Å, c = 10.187 Å
Mg ×3 at 0.6676 0.8338 0.0000; neighbours 10 Mg at 3.07–3.18 Å, 2 Nb at 3.17 Å
Mg ×3 at 0.6661 0.8331 0.5000; neighbours 10 Mg at 3.14–3.22 Å, 2 Bi at 3.17 Å
Mg ×6 at 0.8296 0.1704 0.2411; neighbours 1 Nb at 3.04 Å, 10 Mg at 3.07–3.24 Å, 1 Bi at 3.19 Å
Mg ×2 at 0.3333 0.6667 0.2496; neighbours 12 Mg at 3.14–3.17 Å
Nb ×1 at 0.6667 0.3333 0.0000; neighbours 12 Mg at 3.04–3.17 Å
Bi ×1 at 0.6667 0.3333 0.5000; neighbours 12 Mg at 3.17–3.19 Å
Volume 355.0 Å³ per formula unit, formation energy 13 kcal/mol
Same arrangement of atoms: LiMg14Co, SrMg14Ga, Mg14LaBi, CaMg14Mo